Relaxed crystal structures (calculated, ±0.7 kcal/mol per atom)

### Li2Co4O3F8
Space group P-1 (No. 2), 17 atoms in the conventional cell
Cell: a = 4.949 Å, b = 6.376 Å, c = 6.679 Å, α = 109.01 °, β = 104.49 °, γ = 96.76 °
Li ×2 at 0.6794 0.1809 0.3997
Co ×2 at 0.9021 0.2432 0.9659
Co ×2 at 0.3454 0.3766 0.7623
O ×1 at 0.0000 0.0000 0.0000
O ×2 at 0.7398 0.5296 0.9563
F ×2 at 0.4835 0.1099 0.8085
F ×2 at 0.9424 0.1993 0.6631
F ×2 at 0.3806 0.2877 0.4878
F ×2 at 0.8066 0.3531 0.2550
Volume 188.3 Å³ per formula unit, formation energy -797 kcal/mol

### Li3CoOF3
Space group C2/m (No. 12), 32 atoms in the conventional cell
Cell: a = 9.587 Å, b = 2.932 Å, c = 9.997 Å, β = 100.85 °
Li ×4 at 0.7506 0.0000 0.3838
Li ×2 at 0.5000 0.0000 0.5000
Li ×2 at 0.5000 0.0000 0.0000
Li ×4 at 0.9993 0.0000 0.7512
Co ×4 at 0.7428 0.0000 0.8829
O ×4 at 0.8776 0.0000 0.0661
F ×4 at 0.8747 0.0000 0.5612
F ×4 at 0.6246 0.0000 0.6779
F ×4 at 0.6306 0.0000 0.2031
Volume 69.0 Å³ per formula unit, formation energy -482 kcal/mol

* * *

LiCo5O5F
Space group P3m1 (No. 156), 12 atoms in the conventional cell
Cell: a = 3.249 Å, c = 15.360 Å
Li ×1 at 0.0000 0.0000 0.0061; neighbours 1 O at 1.85 Å, 3 F at 1.99 Å
Co ×1 at 0.0000 0.0000 0.3308; neighbours 4 O at 1.96–2.00 Å
Co ×1 at 0.0000 0.0000 0.6657; neighbours 4 O at 1.96–2.02 Å
Co ×1 at 0.3333 0.6667 0.4985; neighbours 4 O at 1.96–2.01 Å
Co ×1 at 0.3333 0.6667 0.1635; neighbours 4 O at 1.96–2.01 Å
Co ×1 at 0.3333 0.6667 0.8312; neighbours 3 O at 1.95 Å, 1 F at 2.01 Å
O ×1 at 0.0000 0.0000 0.4612; neighbours 4 Co at 1.96–2.00 Å
O ×1 at 0.0000 0.0000 0.1265; neighbours 1 Li at 1.85 Å, 3 Co at 1.96 Å
O ×1 at 0.0000 0.0000 0.7971; neighbours 4 Co at 1.95–2.02 Å
O ×1 at 0.3333 0.6667 0.2943; neighbours 4 Co at 1.96–2.01 Å
O ×1 at 0.3333 0.6667 0.6290; neighbours 4 Co at 1.96–2.01 Å
F ×1 at 0.3333 0.6667 0.9620; neighbours 3 Li at 1.99 Å, 1 Co at 2.01 Å
Volume 140.5 Å³ per formula unit, formation energy -412 kcal/mol

---

Li4Co2OF7
Space group P1 (No. 1), 14 atoms in the conventional cell
Cell: a = 5.757 Å, b = 5.841 Å, c = 5.851 Å, α = 60.88 °, β = 60.72 °, γ = 60.94 °
Li ×1 at 0.9995 0.0138 0.0049; neighbours 4 F at 1.89–1.94 Å
Li ×1 at 0.2577 0.2335 0.2446; neighbours 3 F at 1.88 Å, 1 O at 1.94 Å
Li ×1 at 0.6168 0.6328 0.6264; neighbours 5 F at 1.98–2.05 Å, 1 O at 2.12 Å
Li ×1 at 0.1221 0.6145 0.6264; neighbours 6 F at 1.97–2.08 Å
Co ×1 at 0.6519 0.1442 0.6040; neighbours 1 O at 1.73 Å, 5 F at 2.00–2.07 Å
Co ×1 at 0.6299 0.6202 0.1313; neighbours 1 O at 1.96 Å, 5 F at 1.98–2.09 Å
O ×1 at 0.8485 0.3666 0.3847; neighbours 2 Co at 1.73–1.96 Å, 2 Li at 1.94–2.12 Å
F ×1 at 0.3728 0.3692 0.3909; neighbours 2 Li at 1.88–2.00 Å, 2 Co at 2.04–2.09 Å
F ×1 at 0.8712 0.8757 0.8664; neighbours 2 Li at 1.91–2.08 Å, 2 Co at 2.01–2.05 Å
F ×1 at 0.4075 0.8877 0.8597; neighbours 2 Li at 1.94–2.04 Å, 2 Co at 2.06 Å
F ×1 at 0.8543 0.4045 0.8708; neighbours 3 Li at 1.89–1.99 Å, 1 Co at 1.99 Å
F ×1 at 0.8592 0.8699 0.4026; neighbours 3 Li at 1.92–2.02 Å, 1 Co at 2.00 Å
F ×1 at 0.3805 0.3729 0.8538; neighbours 3 Li at 1.89–2.05 Å, 1 Co at 2.00 Å
F ×1 at 0.3782 0.8445 0.3836; neighbours 3 Li at 1.88–2.00 Å, 1 Co at 1.98 Å
Volume 141.8 Å³ per formula unit, formation energy -846 kcal/mol

---

Li4Co2OF7
Space group Pc (No. 7), 28 atoms in the conventional cell
Cell: a = 5.759 Å, b = 5.923 Å, c = 10.074 Å, β = 124.44 °
Li ×2 at 0.0004 0.2470 0.5093; neighbours 4 F at 1.90–1.94 Å
Li ×2 at 0.7425 0.2503 0.7392; neighbours 3 F at 1.88 Å, 1 O at 1.94 Å
Li ×2 at 0.3835 0.7507 0.6297; neighbours 5 F at 1.98–2.04 Å, 1 O at 2.11 Å
Li ×2 at 0.8781 0.7493 0.6204; neighbours 6 F at 1.99–2.08 Å
Co ×2 at 0.3491 0.9782 0.3742; neighbours 1 O at 1.73 Å, 5 F at 1.98–2.07 Å
Co ×2 at 0.3686 0.4959 0.8756; neighbours 1 O at 1.96 Å, 5 F at 2.00–2.09 Å
O ×2 at 0.1514 0.2412 0.8756; neighbours 2 Co at 1.73–1.96 Å, 2 Li at 1.94–2.11 Å
F ×2 at 0.6268 0.2431 0.8800; neighbours 2 Li at 1.88–2.00 Å, 2 Co at 2.04–2.09 Å
F ×2 at 0.1290 0.7558 0.8711; neighbours 2 Li at 1.91–2.08 Å, 2 Co at 2.01–2.05 Å
F ×2 at 0.5928 0.7644 0.8737; neighbours 2 Li at 1.94–2.04 Å, 2 Co at 2.06–2.07 Å
F ×2 at 0.1443 0.9821 0.6379; neighbours 3 Li at 1.90–1.99 Å, 1 Co at 1.98 Å
F ×2 at 0.1419 0.4845 0.1357; neighbours 3 Li at 1.91–2.00 Å, 1 Co at 2.00 Å
F ×2 at 0.6196 0.9881 0.6122; neighbours 3 Li at 1.88–2.03 Å, 1 Co at 1.99 Å
F ×2 at 0.6220 0.4829 0.1155; neighbours 3 Li at 1.89–2.01 Å, 1 Co at 2.00 Å
Volume 141.7 Å³ per formula unit, formation energy -846 kcal/mol

---

Li3Co13O5F19
Space group P1 (No. 1), 40 atoms in the conventional cell
Cell: a = 6.009 Å, b = 6.035 Å, c = 12.075 Å, α = 91.21 °, β = 91.06 °, γ = 91.22 °
Li ×1 at 0.4985 0.4898 0.7449; neighbours 6 F at 1.96–2.06 Å
Li ×1 at 0.5112 0.5024 0.2474; neighbours 6 F at 1.94–2.10 Å
Li ×1 at 0.0183 0.9880 0.5017; neighbours 2 O at 1.95–2.00 Å, 4 F at 1.96–2.15 Å
Co ×1 at 0.0591 0.7562 0.2886; neighbours 2 O at 1.92–1.97 Å, 4 F at 2.06–2.39 Å
Co ×1 at 0.0508 0.7397 0.7825; neighbours 2 O at 1.93–1.95 Å, 4 F at 2.07–2.30 Å
Co ×1 at 0.3972 0.9355 0.6292; neighbours 1 O at 1.90 Å, 5 F at 2.04–2.23 Å
Co ×1 at 0.4326 0.9388 0.1347; neighbours 2 O at 1.93–1.96 Å, 3 F at 2.08–2.31 Å
Co ×1 at 0.2441 0.4511 0.4643; neighbours 1 O at 1.92 Å, 5 F at 2.06–2.17 Å
Co ×1 at 0.2399 0.4487 0.9613; neighbours 1 O at 1.91 Å, 5 F at 2.02–2.23 Å
Co ×1 at 0.9899 0.9703 0.0127; neighbours 3 O at 1.99–2.02 Å, 3 F at 2.05–2.13 Å
Co ×1 at 0.7779 0.5996 0.5281; neighbours 1 O at 1.96 Å, 5 F at 2.05–2.27 Å
Co ×1 at 0.7467 0.5909 0.0230; neighbours 2 O at 1.98–2.03 Å, 4 F at 2.06–2.20 Å
Co ×1 at 0.5713 0.0518 0.8850; neighbours 1 O at 1.99 Å, 5 F at 2.00–2.22 Å
Co ×1 at 0.5867 0.0801 0.3829; neighbours 6 F at 1.97–2.11 Å
Co ×1 at 0.9411 0.2178 0.7021; neighbours 1 O at 1.96 Å, 5 F at 2.00–2.21 Å
Co ×1 at 0.9579 0.2400 0.2100; neighbours 5 F at 2.01–2.19 Å, 1 O at 2.01 Å
O ×1 at 0.0887 0.9419 0.6618; neighbours 3 Co at 1.90–1.96 Å, 1 Li at 2.00 Å
O ×1 at 0.1163 0.9619 0.1675; neighbours 4 Co at 1.96–2.01 Å
O ×1 at 0.0381 0.6852 0.4426; neighbours 3 Co at 1.92–1.96 Å, 1 Li at 1.95 Å
O ×1 at 0.0264 0.6750 0.9397; neighbours 4 Co at 1.91–2.03 Å
O ×1 at 0.6603 0.9051 0.0247; neighbours 4 Co at 1.93–2.02 Å
F ×1 at 0.4265 0.8010 0.7959; neighbours 3 Co at 2.01–2.28 Å, 1 Li at 2.02 Å
F ×1 at 0.4541 0.8154 0.2986; neighbours 1 Li at 2.01 Å, 3 Co at 2.02–2.39 Å
F ×1 at 0.1857 0.4102 0.7789; neighbours 1 Li at 1.98 Å, 3 Co at 2.05–2.23 Å
F ×1 at 0.2028 0.4204 0.2860; neighbours 1 Li at 1.97 Å, 3 Co at 2.01–2.22 Å
F ×1 at 0.6709 0.9193 0.5263; neighbours 3 Co at 2.05–2.08 Å, 1 Li at 2.15 Å
F ×1 at 0.4274 0.5921 0.5940; neighbours 1 Li at 1.98 Å, 3 Co at 2.06–2.27 Å
F ×1 at 0.4155 0.5628 0.0967; neighbours 1 Li at 1.94 Å, 3 Co at 2.03–2.31 Å
F ×1 at 0.5678 0.4041 0.9056; neighbours 1 Li at 2.06 Å, 3 Co at 2.06–2.14 Å
F ×1 at 0.5822 0.4224 0.4123; neighbours 3 Co at 2.08–2.15 Å, 1 Li at 2.10 Å
F ×1 at 0.2838 0.1185 0.9667; neighbours 3 Co at 2.02–2.05 Å
F ×1 at 0.3134 0.1183 0.4763; neighbours 1 Li at 1.96 Å, 3 Co at 2.02–2.23 Å
F ×1 at 0.8187 0.5723 0.2019; neighbours 1 Li at 1.98 Å, 3 Co at 2.06–2.20 Å
F ×1 at 0.8038 0.5550 0.6993; neighbours 1 Li at 1.96 Å, 3 Co at 2.07–2.21 Å
F ×1 at 0.5859 0.1716 0.7126; neighbours 1 Li at 2.03 Å, 3 Co at 2.04–2.22 Å
F ×1 at 0.6036 0.1942 0.2195; neighbours 1 Li at 1.98 Å, 3 Co at 2.08–2.15 Å
F ×1 at 0.9572 0.3095 0.5441; neighbours 3 Co at 2.00–2.16 Å, 1 Li at 2.04 Å
F ×1 at 0.9456 0.3126 0.0482; neighbours 4 Co at 2.01–2.22 Å
F ×1 at 0.9081 0.0716 0.3536; neighbours 3 Co at 1.97–2.26 Å, 1 Li at 1.97 Å
F ×1 at 0.8941 0.0590 0.8488; neighbours 4 Co at 2.00–2.30 Å
Volume 437.7 Å³ per formula unit, formation energy -1920 kcal/mol